Crystal structures (computed, machine-learned potential, ±0.03 eV/atom)

### FeBiO3
Space group R3 (No. 146), 15 atoms in the conventional cell
Cell: a = 5.827 Å, c = 12.335 Å
Fe ×3 at 0.3333 0.6667 0.9352; neighbours 3 O at 1.80 Å
Bi ×3 at 0.3333 0.6667 0.6903; neighbours 3 O at 2.03 Å
O ×9 at 0.0647 0.3288 0.9408; neighbours 1 Fe at 1.80 Å, 1 Bi at 2.03 Å
Volume 120.9 Å³ per formula unit, formation energy -0.928 eV/atom

---

### Fe5Bi3O12
Space group Ia-3d (No. 230), 160 atoms in the conventional cell
Cell: a = 12.564 Å
Fe ×24 at 0.6250 0.0000 0.7500; neighbours 4 O at 1.87 Å
Fe ×16 at 0.5000 0.0000 0.0000; neighbours 6 O at 2.02 Å
Bi ×24 at 0.0000 0.7500 0.3750; neighbours 8 O at 2.42–2.52 Å
O ×96 at 0.7798 0.1013 0.3033; neighbours 2 Fe at 1.87–2.02 Å, 2 Bi at 2.42–2.52 Å
Volume 247.9 Å³ per formula unit, formation energy -1.487 eV/atom